Crystal structures (calculated, ±0.7 kcal/mol per atom)

MgCo6O7F5
Space group P1 (No. 1), 19 atoms in the conventional cell
Cell: a = 5.571 Å, b = 5.771 Å, c = 7.354 Å, α = 106.89 °, β = 97.21 °, γ = 113.78 °
Mg ×1 at 0.3474 0.4984 0.3415; neighbours 2 F at 1.90–1.92 Å, 4 O at 2.02–2.13 Å
Co ×1 at 0.3028 0.5733 0.8761; neighbours 4 O at 1.81–2.01 Å, 1 F at 2.07 Å
Co ×1 at 0.3227 0.9826 0.3192; neighbours 3 O at 1.88–1.93 Å, 3 F at 1.92–2.04 Å
Co ×1 at 0.6566 0.0243 0.6755; neighbours 3 O at 1.86–1.95 Å, 3 F at 1.96–2.11 Å
Co ×1 at 0.6939 0.4006 0.1051; neighbours 4 O at 1.76–1.99 Å, 1 F at 2.05 Å
Co ×1 at 0.9637 0.5296 0.5206; neighbours 4 O at 1.83–1.96 Å, 1 F at 2.01 Å
Co ×1 at 0.0219 0.0057 0.9831; neighbours 3 O at 1.90–1.98 Å, 3 F at 1.99–2.07 Å
O ×1 at 0.0518 0.6352 0.3084; neighbours 3 Co at 1.88–1.99 Å, 1 Mg at 2.11 Å
O ×1 at 0.3548 0.6753 0.6392; neighbours 3 Co at 1.95–2.01 Å, 1 Mg at 2.12 Å
O ×1 at 0.7518 0.1431 0.9504; neighbours 3 Co at 1.76–1.98 Å
O ×1 at 0.2521 0.8395 0.0423; neighbours 3 Co at 1.81–1.96 Å
O ×1 at 0.6045 0.3332 0.3445; neighbours 3 Co at 1.91–1.99 Å, 1 Mg at 2.02 Å
O ×1 at 0.9430 0.3446 0.6874; neighbours 3 Co at 1.83–1.95 Å
O ×1 at 0.3178 0.3533 0.0335; neighbours 3 Co at 1.90–1.98 Å, 1 Mg at 2.13 Å
F ×1 at 0.3890 0.1434 0.6005; neighbours 2 Co at 1.92–1.96 Å
F ×1 at 0.0588 0.1404 0.2842; neighbours 1 Mg at 1.92 Å, 2 Co at 2.04–2.07 Å
F ×1 at 0.6052 0.8601 0.3825; neighbours 1 Mg at 1.90 Å, 2 Co at 2.02 Å
F ×1 at 0.9156 0.8412 0.6898; neighbours 3 Co at 1.99–2.11 Å
F ×1 at 0.7086 0.6642 0.9662; neighbours 3 Co at 1.99–2.07 Å
Volume 198.9 Å³ per formula unit, formation energy −731 kcal/mol

MgCo6O2F10
Space group P1 (No. 1), 19 atoms in the conventional cell
Cell: a = 5.185 Å, b = 5.255 Å, c = 9.634 Å, α = 81.08 °, β = 75.78 °, γ = 76.99 °
Mg ×1 at 0.3036 0.7300 0.2627; neighbours 6 F at 1.93–2.09 Å
Co ×1 at 0.9771 0.9974 0.0088; neighbours 1 O at 1.88 Å, 5 F at 2.00–2.22 Å
Co ×1 at 0.3402 0.0196 0.6934; neighbours 1 O at 1.86 Å, 4 F at 1.98–2.16 Å
Co ×1 at 0.6874 0.0369 0.3340; neighbours 6 F at 1.97–2.13 Å
Co ×1 at 0.8373 0.5619 0.8198; neighbours 2 O at 1.86–1.89 Å, 2 F at 1.97–2.12 Å
Co ×1 at 0.3962 0.2893 0.0628; neighbours 1 O at 1.89 Å, 5 F at 2.02–2.27 Å
Co ×1 at 0.7401 0.5075 0.5476; neighbours 1 O at 1.85 Å, 4 F at 1.95–2.39 Å
O ×1 at 0.5876 0.7035 0.7014; neighbours 3 Co at 1.85–1.89 Å
O ×1 at 0.7568 0.3298 0.9829; neighbours 3 Co at 1.86–1.89 Å
F ×1 at 0.3201 0.1432 0.8973; neighbours 3 Co at 2.03–2.14 Å
F ×1 at 0.0693 0.0928 0.2060; neighbours 1 Mg at 2.09 Å, 3 Co at 2.12–2.24 Å
F ×1 at 0.6294 0.1888 0.5226; neighbours 3 Co at 1.95–2.16 Å
F ×1 at 0.1966 0.6621 0.0872; neighbours 1 Mg at 2.01 Å, 2 Co at 2.02 Å
F ×1 at 0.9481 0.6951 0.3813; neighbours 1 Mg at 1.95 Å, 2 Co at 1.96–2.05 Å
F ×1 at 0.4503 0.3582 0.2689; neighbours 1 Mg at 1.93 Å, 2 Co at 1.97–2.17 Å
F ×1 at 0.0609 0.3304 0.6524; neighbours 3 Co at 1.98–2.12 Å
F ×1 at 0.0238 0.8473 0.8232; neighbours 3 Co at 1.97–2.09 Å
F ×1 at 0.6127 0.8970 0.1546; neighbours 1 Mg at 1.99 Å, 3 Co at 2.13–2.27 Å
F ×1 at 0.4210 0.8037 0.4288; neighbours 1 Mg at 1.96 Å, 2 Co at 2.01–2.39 Å
Volume 246.5 Å³ per formula unit, formation energy −953 kcal/mol